Crystal structure (calculated, from a machine-learned potential, ±0.7 kcal/mol per atom)

### MgMn2Si4O12
Space group C2 (No. 5), 38 atoms in the conventional cell
Cell: a = 9.469 Å, b = 8.449 Å, c = 5.358 Å, β = 108.26 °
Mg ×2 at 0.0000 0.6977 0.5000; neighbours 6 O at 2.07–2.21 Å
Mn ×2 at 0.0000 0.0712 0.5000; neighbours 6 O at 1.85–2.18 Å
Mn ×2 at 0.0000 0.8900 0.0000; neighbours 6 O at 1.91–2.20 Å
Si ×4 at 0.8012 0.3861 0.5273; neighbours 4 O at 1.58–1.65 Å
Si ×4 at 0.7990 0.5637 0.0200; neighbours 4 O at 1.61–1.66 Å
O ×4 at 0.8610 0.4917 0.3227; neighbours 2 Si at 1.65 Å, 1 Mg at 2.21 Å
O ×4 at 0.1376 0.4773 0.1935; neighbours 2 Si at 1.62 Å
O ×4 at 0.8561 0.2089 0.5357; neighbours 1 Si at 1.58 Å, 1 Mn at 1.85 Å
O ×4 at 0.1221 0.7344 0.9096; neighbours 1 Si at 1.61 Å, 1 Mn at 1.91 Å, 1 Mg at 2.16 Å
O ×4 at 0.6204 0.5510 0.9189; neighbours 1 Si at 1.61 Å, 2 Mn at 1.91–2.18 Å
O ×4 at 0.6189 0.3878 0.4254; neighbours 1 Si at 1.64 Å, 2 Mn at 2.03–2.20 Å, 1 Mg at 2.07 Å
Volume 203.5 Å³ per formula unit, formation energy -1246 kcal/mol

---

Crystal structures (±0.05 eV per atom)

LiP5
Space group Pna2_1 (No. 33), 24 atoms in the conventional cell
Cell: a = 10.415 Å, b = 6.526 Å, c = 6.537 Å
Li ×4 at 0.9206 0.0434 0.9432; neighbours 4 P at 2.51–2.92 Å
P ×4 at 0.9145 0.5865 0.5762; neighbours 3 P at 2.22 Å
P ×4 at 0.9070 0.5995 0.0895; neighbours 3 P at 2.22 Å
P ×4 at 0.1935 0.5786 0.8329; neighbours 3 P at 2.17–2.23 Å, 1 Li at 2.60 Å
P ×4 at 0.3094 0.0604 0.8335; neighbours 3 P at 2.18–2.22 Å, 1 Li at 2.92 Å
P ×4 at 0.1282 0.8943 0.8158; neighbours 2 P at 2.17 Å, 2 Li at 2.51 Å
Volume 111.1 Å³ per formula unit, formation energy -1.45 eV per formula unit

NdRh7B4
Space group Pmmm (No. 47), 12 atoms in the conventional cell
Cell: a = 2.892 Å, b = 5.500 Å, c = 9.476 Å
Nd ×1 at 0.0000 0.0000 0.0000; neighbours 2 Nd at 2.89 Å, 12 Rh at 3.11–3.18 Å, 6 B at 3.14–3.17 Å
B ×2 at 0.0000 0.0000 0.3314; neighbours 6 Rh at 2.14–2.16 Å, 1 Nd at 3.14 Å
B ×2 at 0.0000 0.5000 0.8334; neighbours 6 Rh at 2.14 Å, 2 Nd at 3.17 Å
Rh ×1 at 0.5000 0.0000 0.5000; neighbours 4 B at 2.16 Å, 10 Rh at 2.69–3.11 Å
Rh ×1 at 0.5000 0.5000 0.0000; neighbours 4 B at 2.14 Å, 6 Rh at 2.79–2.89 Å, 4 Nd at 3.11 Å
Rh ×4 at 0.5000 0.2576 0.2591; neighbours 4 B at 2.14–2.15 Å, 8 Rh at 2.67–3.01 Å, 2 Nd at 3.18 Å
Rh ×1 at 0.0000 0.5000 0.5000; neighbours 14 Rh at 2.89–3.11 Å
Volume 150.7 Å³ per formula unit, formation energy -3.89 eV per formula unit